# Relaxed crystal structures (computed, machine-learned potential, ±0.05 eV per atom)

### Cu3GdFe4O12
Space group Im-3 (No. 204), 40 atoms in the conventional cell
Cell: a = 7.339 Å
Gd ×2 at 0.0000 0.0000 0.0000; neighbours 12 O at 2.57 Å
Fe ×8 at 0.2500 0.7500 0.7500; neighbours 6 O at 1.98 Å
Cu ×6 at 0.0000 0.5000 0.0000; neighbours 4 O at 1.86 Å
O ×24 at 0.8334 0.0000 0.3085; neighbours 1 Cu at 1.86 Å, 2 Fe at 1.98 Å, 1 Gd at 2.57 Å
Volume 197.6 Å³ per formula unit, formation energy -31.66 eV per formula unit
Same arrangement of atoms: CaCu3Sn4O12, Cu3Mn4BiO12, Cu3NdFe4O12, Cu3PrFe4O12

### Cu2FeGeS4
Space group I-4 (No. 82), 16 atoms in the conventional cell
Cell: a = 5.272 Å, c = 10.672 Å
Fe ×2 at 0.0000 0.5000 0.7500; neighbours 4 S at 2.33 Å
Cu ×2 at 0.5000 0.0000 0.7500; neighbours 4 S at 2.30 Å
Cu ×2 at 0.5000 0.5000 0.0000; neighbours 4 S at 2.31 Å
Ge ×2 at 0.5000 0.5000 0.5000; neighbours 4 S at 2.23 Å
S ×8 at 0.7540 0.7590 0.8784; neighbours 1 Ge at 2.23 Å, 2 Cu at 2.30 Å, 1 Fe at 2.33 Å
Volume 148.3 Å³ per formula unit, formation energy -4.07 eV per formula unit
Same arrangement of atoms: ZnCu2SnS4, Cu2AlInS4, Ag2InGaTe4, Cu2AlGaSe4

### Zn4Cu10FeGe5S20
Space group C2 (No. 5), 80 atoms in the conventional cell
Cell: a = 11.855 Å, b = 5.281 Å, c = 23.642 Å, β = 90.21 °
Zn ×4 at 0.2985 0.5001 0.2998; neighbours 4 S at 2.35 Å
Zn ×4 at 0.0999 0.5000 0.0999; neighbours 4 S at 2.35 Å
Fe ×2 at 0.5000 0.5000 0.5000; neighbours 4 S at 2.35 Å
Cu ×4 at 0.1986 0.4998 0.4504; neighbours 4 S at 2.29 Å
Cu ×4 at 0.2999 0.0001 0.0501; neighbours 4 S at 2.29 Å
Cu ×4 at 0.4994 0.0001 0.2499; neighbours 4 S at 2.29 Å
Cu ×4 at 0.4016 0.4995 0.6496; neighbours 4 S at 2.29 Å
Cu ×4 at 0.1004 0.0001 0.8500; neighbours 4 S at 2.29 Å
Ge ×4 at 0.1016 0.5001 0.6005; neighbours 4 S at 2.23 Å
Ge ×4 at 0.1993 1.0000 0.2000; neighbours 4 S at 2.23 Å
Ge ×2 at 0.5000 0.5000 0.0000; neighbours 4 S at 2.23 Å
S ×4 at 0.2497 0.2585 0.6231; neighbours 1 Ge at 2.23 Å, 2 Cu at 2.29 Å, 1 Zn at 2.35 Å
S ×4 at 0.0464 0.2606 0.4230; neighbours 1 Ge at 2.23 Å, 2 Cu at 2.29 Å, 1 Fe at 2.35 Å
S ×4 at 0.3473 0.7602 0.2229; neighbours 1 Ge at 2.23 Å, 2 Cu at 2.29 Å, 1 Zn at 2.35 Å
S ×4 at 0.1481 0.7601 0.0229; neighbours 1 Ge at 2.23 Å, 2 Cu at 2.29 Å, 1 Zn at 2.35 Å
S ×4 at 0.4485 0.2598 0.8232; neighbours 1 Ge at 2.23 Å, 2 Cu at 2.29 Å, 1 Zn at 2.35 Å
S ×4 at 0.1520 0.7413 0.5274; neighbours 1 Ge at 2.23 Å, 2 Cu at 2.29 Å, 1 Fe at 2.35 Å
S ×4 at 0.4506 0.2409 0.3265; neighbours 1 Ge at 2.23 Å, 2 Cu at 2.29 Å, 1 Zn at 2.35 Å
S ×4 at 0.2517 0.2399 0.1270; neighbours 1 Ge at 2.23 Å, 2 Cu at 2.29 Å, 1 Zn at 2.35 Å
S ×4 at 0.0522 0.2399 0.9270; neighbours 1 Ge at 2.23 Å, 2 Cu at 2.29 Å, 1 Zn at 2.35 Å
S ×4 at 0.3533 0.7390 0.7269; neighbours 1 Ge at 2.23 Å, 2 Cu at 2.29 Å, 1 Zn at 2.35 Å
Volume 740.1 Å³ per formula unit, formation energy -24.07 eV per formula unit

### Zn3Cu39Fe15Ge6S64
Space group P1 (No. 1), 127 atoms in the conventional cell
Cell: a = 10.424 Å, b = 10.473 Å, c = 20.937 Å, α = 89.93 °, β = 89.94 °, γ = 89.88 °
Zn: neighbours 4 S at 2.27–2.38 Å
Fe: neighbours 4 S at 2.21–2.29 Å
Cu: neighbours 4 S at 2.18–2.60 Å
Ge: neighbours 4 S at 2.18–2.25 Å
S: neighbours 0 to 1 Ge at 2.18–2.25 Å, 1 to 3 Cu at 2.18–2.60 Å, 0 to 1 Zn at 2.27–2.38 Å, 0 to 2 Fe at 2.21–2.29 Å
Volume 2285.8 Å³ per formula unit, formation energy -50.66 eV per formula unit

### ZnCu4FeGe2S8
Space group Amm2 (No. 38), 32 atoms in the conventional cell
Cell: a = 7.489 Å, b = 7.490 Å, c = 10.553 Å
Zn ×2 at 0.0000 0.5000 0.9999; neighbours 4 S at 2.35 Å
Fe ×2 at 0.5000 0.5000 0.5000; neighbours 4 S at 2.34 Å
Cu ×8 at 0.2507 0.2501 0.2500; neighbours 4 S at 2.29 Å
Ge ×2 at 0.0000 0.5000 0.4992; neighbours 4 S at 2.23 Å
Ge ×2 at 0.5000 0.5000 0.0008; neighbours 4 S at 2.23 Å
S ×4 at 0.7590 0.5000 0.3753; neighbours 1 Ge at 2.23 Å, 2 Cu at 2.29 Å, 1 Fe at 2.34 Å
S ×4 at 0.2602 0.5000 0.8747; neighbours 1 Ge at 2.24 Å, 2 Cu at 2.29 Å, 1 Zn at 2.35 Å
S ×4 at 0.5000 0.7408 0.1245; neighbours 1 Ge at 2.23 Å, 2 Cu at 2.29 Å, 1 Fe at 2.34 Å
S ×4 at 0.0000 0.2400 0.1255; neighbours 1 Ge at 2.24 Å, 2 Cu at 2.29 Å, 1 Zn at 2.36 Å
Volume 296.0 Å³ per formula unit, formation energy -9.10 eV per formula unit

### CuFe6H16P4O28
Space group P-1 (No. 2), 55 atoms in the conventional cell
Cell: a = 7.622 Å, b = 7.850 Å, c = 10.161 Å, α = 67.43 °, β = 69.20 °, γ = 64.91 °
Fe ×2 at 0.7116 0.3187 0.2482; neighbours 6 O at 1.91–2.10 Å
Fe ×2 at 0.2404 0.3137 0.7255; neighbours 6 O at 1.91–2.15 Å
Fe ×2 at 0.2437 0.0028 0.2413; neighbours 6 O at 1.97–2.12 Å
Cu ×1 at 0.0000 0.5000 0.0000; neighbours 4 O at 1.91–2.06 Å
P ×2 at 0.6506 0.1188 0.0511; neighbours 4 O at 1.52 Å
P ×2 at 0.1587 0.1197 0.5341; neighbours 4 O at 1.53 Å
H ×2 at 0.1592 0.6373 0.1750; neighbours 1 O at 0.98 Å
H ×2 at 0.6581 0.6865 0.0497; neighbours 1 O at 0.98 Å
H ×2 at 0.1346 0.4294 0.2560; neighbours 1 O at 0.98 Å
H ×2 at 0.4027 0.5821 0.3391; neighbours 1 O at 0.98 Å
H ×2 at 0.1705 0.6743 0.5440; neighbours 1 O at 0.97 Å
H ×2 at 0.3392 0.3926 0.4087; neighbours 1 O at 0.98 Å
H ×2 at 0.5706 0.1931 0.5693; neighbours 1 O at 0.97 Å
H ×2 at 0.0197 0.1633 0.0729; neighbours 1 O at 0.97 Å
O ×2 at 0.1968 0.1661 0.3673; neighbours 1 P at 1.53 Å, 1 Fe at 1.99 Å
O ×2 at 0.2137 0.0797 0.8743; neighbours 1 P at 1.54 Å, 1 Fe at 1.91 Å
O ×2 at 0.5364 0.2101 0.6665; neighbours 1 H at 0.97 Å, 2 Fe at 1.99 Å
O ×2 at 0.2712 0.8472 0.1154; neighbours 1 P at 1.54 Å, 1 Fe at 1.99 Å
O ×2 at 0.4147 0.4638 0.3206; neighbours 2 H at 0.98 Å, 1 Fe at 2.06 Å
O ×2 at 0.6620 0.2808 0.0919; neighbours 1 P at 1.52 Å, 1 Fe at 1.91 Å
O ×2 at 0.0749 0.5604 0.1956; neighbours 2 H at 0.98 Å, 1 Fe at 2.15 Å
O ×2 at 0.2302 0.5834 0.6258; neighbours 1 H at 0.97 Å, 2 Fe at 1.95–1.97 Å
O ×2 at 0.2060 0.2751 0.5601; neighbours 1 P at 1.54 Å, 1 Fe at 1.94 Å
O ×2 at 0.0137 0.2265 0.1409; neighbours 1 H at 0.97 Å, 1 Cu at 2.06 Å, 2 Fe at 2.10 Å
O ×2 at 0.4327 0.1299 0.0913; neighbours 1 P at 1.54 Å, 1 Fe at 1.97 Å
O ×2 at 0.0592 0.8641 0.3952; neighbours 1 P at 1.53 Å, 1 Fe at 2.01 Å
O ×2 at 0.7011 0.0849 0.4049; neighbours 1 P at 1.54 Å, 1 Fe at 1.92 Å
O ×2 at 0.7402 0.5877 0.1190; neighbours 1 H at 0.98 Å, 1 Cu at 1.91 Å, 2 Fe at 2.07 Å
Volume 494.8 Å³ per formula unit, formation energy -91.57 eV per formula unit

### Rb4CuFe8H6Se16O50
Space group P-1 (No. 2), 85 atoms in the conventional cell
Cell: a = 7.671 Å, b = 10.298 Å, c = 15.635 Å, α = 77.98 °, β = 89.46 °, γ = 86.62 °
Rb ×2 at 0.5195 0.7010 0.2652; neighbours 10 O at 2.96–3.55 Å
Rb ×2 at 0.8973 0.6938 0.8243; neighbours 10 O at 2.80–3.68 Å
Fe ×2 at 0.5974 0.2604 0.3072; neighbours 6 O at 1.92–2.19 Å
Fe ×2 at 0.7525 0.6433 0.5241; neighbours 6 O at 1.95–2.07 Å
Fe ×2 at 0.5556 0.7485 0.9963; neighbours 6 O at 1.99–2.02 Å
Fe ×2 at 0.9765 0.0968 0.7728; neighbours 6 O at 1.96–2.03 Å
Cu ×1 at 0.5000 0.0000 0.5000; neighbours 4 O at 1.92–2.03 Å
H ×2 at 0.2216 0.6157 0.0985; neighbours 1 O at 0.99 Å
H ×2 at 0.0024 0.7274 0.6093; neighbours 1 O at 0.99 Å
H ×2 at 0.8414 0.8375 0.5958; neighbours 1 O at 0.98 Å
Se ×2 at 0.5605 0.4624 0.1199; neighbours 3 O at 1.69–1.71 Å
Se ×2 at 0.8066 0.9376 0.3995; neighbours 3 O at 1.68–1.73 Å
Se ×2 at 0.6884 0.0342 0.9341; neighbours 3 O at 1.69–1.71 Å
Se ×2 at 0.9706 0.3774 0.6354; neighbours 3 O at 1.68–1.71 Å
Se ×2 at 0.6730 0.3696 0.4600; neighbours 3 O at 1.70–1.73 Å
Se ×2 at 0.7184 0.1071 0.1512; neighbours 3 O at 1.69–1.73 Å
Se ×2 at 0.6625 0.9848 0.6830; neighbours 3 O at 1.68–1.70 Å
Se ×2 at 0.9677 0.7478 0.0787; neighbours 3 O at 1.66–1.76 Å
O ×2 at 0.5195 0.4295 0.2295; neighbours 1 Se at 1.71 Å, 1 Fe at 1.97 Å, 2 Rb at 2.96–3.68 Å
O ×2 at 0.4593 0.6177 0.0965; neighbours 1 Se at 1.71 Å, 1 Fe at 2.01 Å, 1 Rb at 2.99 Å
O ×2 at 0.4045 0.3809 0.0809; neighbours 1 Se at 1.69 Å, 1 Fe at 1.99 Å, 1 Rb at 2.80 Å
O ×2 at 0.6715 0.8184 0.4476; neighbours 1 Se at 1.70 Å, 1 Fe at 2.01 Å, 1 Rb at 3.55 Å
O ×2 at 0.6541 0.0686 0.3965; neighbours 1 Se at 1.73 Å, 1 Cu at 2.03 Å, 1 Fe at 2.19 Å
O ×2 at 0.8002 0.9144 0.2964; neighbours 1 Se at 1.68 Å, 1 Fe at 2.03 Å, 1 Rb at 3.28 Å
O ×2 at 0.4858 0.1136 0.9298; neighbours 1 Se at 1.71 Å, 1 Fe at 2.02 Å, 1 Rb at 3.24 Å
O ×2 at 0.6473 0.8916 0.9022; neighbours 1 Se at 1.69 Å, 1 Fe at 2.01 Å, 1 Rb at 3.14 Å
O ×2 at 0.7652 0.1262 0.8398; neighbours 1 Se at 1.70 Å, 1 Fe at 1.96 Å, 1 Rb at 3.00 Å
O ×2 at 0.8683 0.2380 0.6773; neighbours 1 Se at 1.68 Å, 1 Fe at 2.00 Å, 1 Rb at 3.16 Å
O ×2 at 0.0171 0.3504 0.5330; neighbours 1 Se at 1.71 Å, 1 Fe at 1.97 Å
O ×2 at 0.7920 0.4824 0.6140; neighbours 1 Se at 1.69 Å, 1 Fe at 1.95 Å, 1 Rb at 3.44 Å
O ×2 at 0.6589 0.5385 0.4392; neighbours 1 Se at 1.70 Å, 1 Fe at 2.04 Å, 1 Rb at 3.05 Å
O ×2 at 0.7878 0.3341 0.3730; neighbours 1 Se at 1.70 Å, 1 Fe at 2.06 Å
O ×2 at 0.4808 0.3336 0.4148; neighbours 1 Se at 1.73 Å, 2 Fe at 2.05–2.15 Å
O ×2 at 0.7546 0.2174 0.2175; neighbours 1 Se at 1.73 Å, 1 Fe at 1.94 Å, 1 Rb at 2.90 Å
O ×2 at 0.6873 0.2145 0.0535; neighbours 1 Se at 1.70 Å, 1 Fe at 2.01 Å
O ×2 at 0.9271 0.0539 0.1353; neighbours 1 Se at 1.69 Å, 1 Fe at 1.99 Å, 1 Rb at 3.17 Å
O ×2 at 0.6991 0.9882 0.5750; neighbours 1 Se at 1.70 Å, 1 Cu at 1.92 Å
O ×2 at 0.8721 0.9630 0.7161; neighbours 1 Se at 1.68 Å, 1 Fe at 1.99 Å, 1 Rb at 2.93 Å
O ×2 at 0.6033 0.8264 0.7207; neighbours 1 Se at 1.70 Å, 1 Fe at 1.92 Å, 1 Rb at 2.89 Å
O ×2 at 0.7981 0.6829 0.0411; neighbours 1 Se at 1.66 Å, 1 Fe at 2.02 Å, 1 Rb at 3.45 Å
O ×2 at 0.8976 0.7667 0.1778; neighbours 1 Se at 1.68 Å, 1 Fe at 2.03 Å, 1 Rb at 3.24 Å
O ×2 at 0.0968 0.5984 0.1082; neighbours 1 H at 0.99 Å, 1 Se at 1.76 Å, 1 Rb at 2.97 Å
O ×2 at 0.8743 0.7424 0.6074; neighbours 2 H at 0.98 Å, 1 Fe at 2.07 Å, 1 Rb at 3.33 Å
Volume 1205.9 Å³ per formula unit, formation energy -107.20 eV per formula unit

### Hf2FeCu
Space group P4/mmm (No. 123), 4 atoms in the conventional cell
Cell: a = 4.522 Å, c = 3.147 Å
Hf ×2 at 0.0000 0.5000 0.0000; neighbours 4 Cu at 2.75 Å, 4 Fe at 2.75 Å, 6 Hf at 3.15–3.20 Å
Fe ×1 at 0.0000 0.0000 0.5000; neighbours 8 Hf at 2.75 Å, 2 Fe at 3.15 Å, 4 Cu at 3.20 Å
Cu ×1 at 0.5000 0.5000 0.5000; neighbours 8 Hf at 2.75 Å, 2 Cu at 3.15 Å, 4 Fe at 3.20 Å
Volume 64.4 Å³ per formula unit, formation energy -0.71 eV per formula unit
Same arrangement of atoms: NbVW2, Nb2ReRu, Ta2MnTc, Hf2MnRe


# Relaxed crystal structures (±0.03 eV per atom)

Li3CuFe3O8
Space group P-1 (No. 2), 15 atoms in the conventional cell
Cell: a = 5.698 Å, b = 5.744 Å, c = 5.916 Å, α = 118.73 °, β = 118.73 °, γ = 90.15 °
Li ×1 at 0.0000 0.5000 0.0000
Li ×1 at 0.0000 0.0000 0.5000
Li ×1 at 0.5000 0.0000 0.5000
Fe ×1 at 0.5000 0.0000 0.0000
Fe ×1 at 0.5000 0.5000 0.5000
Fe ×1 at 0.0000 0.5000 0.5000
Cu ×1 at 0.0000 0.0000 0.0000
O ×2 at 0.2551 0.7525 0.5223
O ×2 at 0.7561 0.7019 0.4686
O ×2 at 0.7756 0.2305 0.0130
O ×2 at 0.2461 0.2378 0.0291
Volume 141.8 Å³ per formula unit, formation energy -23.85 eV per formula unit

Li2CuFe3O8
Space group Cc (No. 9), 56 atoms in the conventional cell
Cell: a = 5.679 Å, b = 9.650 Å, c = 9.505 Å, β = 93.77 °
Li ×4 at 0.5155 0.8401 0.8947
Li ×4 at 0.9740 0.9869 0.9945
Fe ×4 at 0.7465 0.9025 0.2148
Fe ×4 at 0.2536 0.9046 0.2144
Fe ×4 at 0.5016 0.6577 0.2134
Cu ×4 at 0.4987 0.8369 0.4908
O ×4 at 0.7509 0.9314 0.6079
O ×4 at 0.5128 0.9731 0.3318
O ×4 at 0.4887 0.8243 0.1061
O ×4 at 0.5113 0.4872 0.3130
O ×4 at 0.2220 0.9346 0.6089
O ×4 at 0.7412 0.7457 0.3205
O ×4 at 0.2911 0.7482 0.3328
O ×4 at 0.4918 0.3285 0.1079
Volume 129.9 Å³ per formula unit, formation energy -20.25 eV per formula unit